## Relaxed crystal structure (calculated, machine-learned potential, ±0.03 eV per atom)

CuCl2O14
Space group P-1 (No. 2), 102 atoms in the conventional cell
Cell: a = 5.720 Å, b = 13.765 Å, c = 19.599 Å, α = 89.95 °, β = 89.75 °, γ = 78.47 °
Cu ×1 at 0.5000 0.0000 0.0000; neighbours 4 O at 1.84–2.07 Å
Cu ×1 at 0.5000 0.5000 0.5000; neighbours 4 O at 1.83–2.07 Å
Cu ×2 at 0.4485 0.1203 0.6792; neighbours 4 O at 1.83–2.21 Å
Cu ×2 at 0.5527 0.3798 0.1787; neighbours 4 O at 1.83–2.21 Å
Cl ×2 at 0.2505 0.6547 0.0030; neighbours 4 O at 1.41–1.68 Å
Cl ×2 at 0.7454 0.8454 0.5022; neighbours 4 O at 1.41–1.68 Å
Cl ×2 at 0.4157 0.8647 0.8474; neighbours 4 O at 1.40–1.66 Å
Cl ×2 at 0.5844 0.6350 0.3473; neighbours 4 O at 1.40–1.66 Å
Cl ×2 at 0.3607 0.6856 0.6755; neighbours 4 O at 1.42–1.52 Å
Cl ×2 at 0.6409 0.8142 0.1749; neighbours 4 O at 1.42–1.52 Å
O ×2 at 0.1096 0.5971 0.0371; neighbours 1 Cl at 1.41 Å
O ×2 at 0.8855 0.9033 0.5360; neighbours 1 Cl at 1.41 Å
O ×2 at 0.3887 0.5689 0.9472; neighbours 1 O at 1.42 Å, 1 Cl at 1.68 Å
O ×2 at 0.6069 0.9311 0.4466; neighbours 1 O at 1.42 Å, 1 Cl at 1.68 Å
O ×2 at 0.1223 0.7331 0.9634; neighbours 1 Cl at 1.41 Å
O ×2 at 0.8743 0.7671 0.4624; neighbours 1 Cl at 1.41 Å
O ×2 at 0.4340 0.6813 0.0419; neighbours 1 Cl at 1.41 Å
O ×2 at 0.5619 0.8186 0.5416; neighbours 1 Cl at 1.41 Å
O ×2 at 0.3367 0.7752 0.8310; neighbours 1 Cl at 1.43 Å, 1 Cu at 2.11 Å
O ×2 at 0.6631 0.7245 0.3303; neighbours 1 Cl at 1.43 Å, 1 Cu at 2.11 Å
O ×2 at 0.2240 0.9429 0.8616; neighbours 1 Cl at 1.40 Å
O ×2 at 0.7762 0.5570 0.3614; neighbours 1 Cl at 1.40 Å
O ×2 at 0.5881 0.8872 0.8023; neighbours 1 Cl at 1.40 Å
O ×2 at 0.4124 0.6121 0.3027; neighbours 1 Cl at 1.40 Å
O ×2 at 0.5572 0.8331 0.9204; neighbours 1 O at 1.42 Å, 1 Cl at 1.66 Å
O ×2 at 0.4425 0.6670 0.4205; neighbours 1 O at 1.42 Å, 1 Cl at 1.66 Å
O ×2 at 0.1570 0.7624 0.6839; neighbours 1 Cl at 1.42 Å
O ×2 at 0.8461 0.7381 0.1829; neighbours 1 Cl at 1.42 Å
O ×2 at 0.3573 0.6349 0.6125; neighbours 1 Cl at 1.42 Å
O ×2 at 0.6430 0.8650 0.1118; neighbours 1 Cl at 1.42 Å
O ×2 at 0.5776 0.7194 0.6854; neighbours 1 Cl at 1.42 Å
O ×2 at 0.4253 0.7794 0.1853; neighbours 1 Cl at 1.42 Å
O ×2 at 0.3510 0.6080 0.7303; neighbours 1 Cl at 1.52 Å, 1 Cu at 1.89 Å
O ×2 at 0.6488 0.8920 0.2296; neighbours 1 Cl at 1.52 Å, 1 Cu at 1.89 Å
O ×2 at 0.1273 0.9241 0.0678; neighbours 1 O at 1.21 Å
O ×2 at 0.8742 0.5752 0.5670; neighbours 1 O at 1.21 Å
O ×2 at 0.2398 0.9172 0.0151; neighbours 1 O at 1.21 Å, 1 Cu at 2.07 Å
O ×2 at 0.7591 0.5835 0.5151; neighbours 1 O at 1.21 Å, 1 Cu at 2.07 Å
O ×2 at 0.6674 0.9136 0.9375; neighbours 1 O at 1.42 Å, 1 Cu at 1.84 Å
O ×2 at 0.3323 0.5866 0.4381; neighbours 1 O at 1.42 Å, 1 Cu at 1.83 Å
O ×2 at 0.5570 0.6106 0.9094; neighbours 1 O at 1.42 Å, 1 Cu at 1.83 Å
O ×2 at 0.4403 0.8888 0.4089; neighbours 1 O at 1.42 Å, 1 Cu at 1.83 Å
O ×2 at 0.0111 0.6309 0.8462; neighbours 1 O at 1.21 Å
O ×2 at 0.9869 0.8693 0.3452; neighbours 1 O at 1.21 Å
O ×2 at 0.8651 0.6798 0.8093; neighbours 1 O at 1.21 Å
O ×2 at 0.1346 0.8199 0.3088; neighbours 1 O at 1.21 Å
O ×2 at 0.8184 0.9680 0.6898; neighbours 1 O at 1.25 Å
O ×2 at 0.1826 0.5313 0.1906; neighbours 1 O at 1.25 Å
O ×2 at 0.6752 0.9160 0.6708; neighbours 2 O at 1.25–1.28 Å
O ×2 at 0.3251 0.5839 0.1714; neighbours 2 O at 1.25–1.28 Å
O ×2 at 0.4560 0.9596 0.6688; neighbours 1 O at 1.28 Å, 1 Cu at 2.21 Å
O ×2 at 0.5444 0.5407 0.1685; neighbours 1 O at 1.28 Å, 1 Cu at 2.21 Å
Volume 252.0 Å³ per formula unit, formation energy 2.73 eV per formula unit

## Relaxed crystal structures (±3 kJ/mol per atom)

### CuCl3O2
Space group P2_1/c (No. 14), 24 atoms in the conventional cell
Cell: a = 9.303 Å, b = 7.399 Å, c = 7.021 Å, β = 96.34 °
Cu ×4 at 0.4950 0.9006 0.2389; neighbours 1 O at 1.87 Å, 4 Cl at 2.27–2.85 Å
Cl ×4 at 0.3193 0.5660 0.0994; neighbours 1 O at 1.64 Å, 1 Cu at 2.31 Å
Cl ×4 at 0.9825 0.8417 0.2043; neighbours 1 O at 1.56 Å
Cl ×4 at 0.6108 0.6599 0.3859; neighbours 3 Cu at 2.27–2.85 Å
O ×4 at 0.9017 0.6606 0.1491; neighbours 1 Cl at 1.56 Å
O ×4 at 0.3227 0.7829 0.1475; neighbours 1 Cl at 1.64 Å, 1 Cu at 1.87 Å
Volume 120.1 Å³ per formula unit, formation energy -40 kJ/mol

---

### CuCl4O2
Space group P1 (No. 1), 14 atoms in the conventional cell
Cell: a = 6.652 Å, b = 7.612 Å, c = 7.686 Å, α = 79.81 °, β = 65.26 °, γ = 64.81 °
Cu ×1 at 0.2301 0.5428 0.4404; neighbours 3 O at 1.87–1.91 Å, 2 Cl at 2.35–2.86 Å
Cu ×1 at 0.0076 0.0219 0.5154; neighbours 2 O at 1.88–1.94 Å, 3 Cl at 2.26–2.79 Å
Cl ×1 at 0.2304 0.1847 0.3137; neighbours 1 O at 1.65 Å, 1 Cu at 2.26 Å
Cl ×1 at 0.5045 0.7456 0.5020; neighbours 1 O at 1.69 Å
Cl ×1 at 0.6160 0.2051 0.5141; neighbours 1 O at 1.66 Å, 1 Cu at 2.38 Å
Cl ×1 at 0.1128 0.1187 0.7912; neighbours 1 Cl at 2.02 Å, 1 Cu at 2.79 Å
Cl ×1 at 0.8420 0.7006 0.6697; neighbours 1 O at 1.64 Å, 1 Cu at 2.35 Å
Cl ×1 at 0.2766 0.6948 0.0643; neighbours 1 Cl at 1.99 Å, 1 Cu at 2.86 Å
Cl ×1 at 0.8405 0.2387 0.0408; neighbours 1 Cl at 2.02 Å
Cl ×1 at 0.1182 0.5809 0.9739; neighbours 1 Cl at 1.99 Å
O ×1 at 0.5636 0.3759 0.3524; neighbours 1 Cl at 1.66 Å, 1 Cu at 1.91 Å
O ×1 at 0.8076 0.9163 0.7157; neighbours 1 Cl at 1.64 Å, 1 Cu at 1.88 Å
O ×1 at 0.0719 0.4002 0.4174; neighbours 1 Cl at 1.65 Å, 1 Cu at 1.87 Å
O ×1 at 0.2780 0.7737 0.4391; neighbours 1 Cl at 1.69 Å, 2 Cu at 1.91–1.94 Å
Volume 159.9 Å³ per formula unit, formation energy -65 kJ/mol

---

### Cu2ClO3
Space group P-1 (No. 2), 24 atoms in the conventional cell
Cell: a = 6.136 Å, b = 6.366 Å, c = 8.186 Å, α = 82.14 °, β = 80.01 °, γ = 88.26 °
Cu ×1 at 0.0000 0.0000 0.5000; neighbours 6 O at 1.84–2.33 Å
Cu ×1 at 0.5000 0.5000 0.0000; neighbours 4 O at 1.85–1.88 Å
Cu ×2 at 0.7825 0.2795 0.7441; neighbours 4 O at 1.81–1.91 Å
Cu ×1 at 0.0000 0.5000 0.0000; neighbours 4 O at 1.84–1.87 Å
Cu ×2 at 0.2486 0.2301 0.2367; neighbours 4 O at 1.83–1.87 Å, 1 Cl at 2.64 Å
Cu ×1 at 0.5000 0.0000 0.5000; neighbours 4 O at 1.85–2.35 Å, 2 Cl at 2.19 Å
Cl ×2 at 0.3929 0.0098 0.7681; neighbours 2 Cu at 2.19–2.64 Å
Cl ×2 at 0.8067 0.4782 0.3722; neighbours 1 O at 1.66 Å
O ×2 at 0.7470 0.8390 0.5392; neighbours 3 Cu at 1.83–1.85 Å
O ×2 at 0.3927 0.4843 0.2270; neighbours 3 Cu at 1.84 Å
O ×2 at 0.1460 0.7243 0.0502; neighbours 2 Cu at 1.81–1.84 Å
O ×2 at 0.9258 0.0130 0.7291; neighbours 3 Cu at 1.86–1.90 Å
O ×2 at 0.2510 0.3291 0.0120; neighbours 3 Cu at 1.86–1.88 Å
O ×2 at 0.7393 0.2726 0.5196; neighbours 1 Cl at 1.66 Å, 3 Cu at 1.91–2.35 Å
Volume 78.0 Å³ per formula unit, formation energy -202 kJ/mol